# Crystal structures of VN3S2Cl2 (calculated, ±1.2 kcal/mol)

1) P-1, 148.1 Å³ per formula unit, energy above the lowest 0.2 kcal/mol
   V: 3 N at 1.73–2.26 Å, 3 Cl at 2.27–2.46 Å
   S: 2 N at 1.57 Å
   S: 2 N at 1.58–1.60 Å
   N: 2 S at 1.57–1.60 Å
   N: 1 S at 1.58 Å, 1 V at 1.73 Å
   N: 1 S at 1.58 Å, 2 V at 1.84–2.26 Å
   Cl: 1 V at 2.27 Å
   Cl: 2 V at 2.43–2.46 Å

2) P-1, 143.9 Å³ per formula unit, energy above the lowest 0.0 kcal/mol
   V: 3 N at 1.71–2.25 Å, 3 Cl at 2.26–2.45 Å
   S: 2 N at 1.58–1.61 Å
   S: 2 N at 1.57 Å
   N: 2 S at 1.57–1.61 Å
   N: 1 S at 1.57 Å, 2 V at 1.86–2.25 Å
   N: 1 S at 1.58 Å, 1 V at 1.71 Å
   Cl: 2 V at 2.44 Å
   Cl: 1 V at 2.26 Å


# Crystal structures of VNICl3 (±7 meV/atom)

1) P-1, 154.3 Å³ per formula unit, energy above the lowest 22 meV/atom; a = 6.751 Å, b = 6.884 Å, c = 7.513 Å, α = 90.0 °, β = 97.5 °, γ = 116.7 °
   V (0.886, 0.622, 0.820): 1 N at 1.62 Å, 4 Cl at 2.18–2.41 Å
   I (0.345, 0.084, 0.671): 1 N at 2.00 Å
   N (0.100, 0.828, 0.762): 1 V at 1.62 Å, 1 I at 2.00 Å
   Cl (0.352, 0.252, 0.149): 1 V at 2.18 Å
   Cl (0.723, 0.444, 0.548): 1 V at 2.25 Å
   Cl (0.986, 0.652, 0.138): 2 V at 2.38–2.41 Å

2) P-1, 152.6 Å³ per formula unit, energy above the lowest 0 meV/atom; a = 5.893 Å, b = 7.598 Å, c = 8.177 Å, α = 62.3 °, β = 76.4 °, γ = 71.2 °
   V (0.255, 0.617, 0.854): 1 N at 1.64 Å, 5 Cl at 2.25–2.61 Å
   I (0.294, 0.134, 0.678): 1 N at 1.97 Å
   N (0.300, 0.848, 0.745): 1 V at 1.64 Å, 1 I at 1.97 Å
   Cl (0.147, 0.266, 0.070): 2 V at 2.29–2.61 Å
   Cl (0.222, 0.572, 0.608): 1 V at 2.25 Å
   Cl (0.340, 0.585, 0.144): 2 V at 2.39–2.43 Å


# Crystal structures of VNO3 (±3 kJ/mol)

a) Cmcm, 77.8 Å³ per formula unit, energy above the lowest 30.6 kJ/mol
   V: 4 O at 1.76–1.80 Å
   N: 1 O at 1.15 Å
   O: 0 to 2 V at 1.76–1.80 Å, 0 to 1 N at 1.15 Å
b) P-1, 72.1 Å³ per formula unit, energy above the lowest 0.0 kJ/mol
   V: 4 O at 1.62–2.13 Å, 0 to 1 N at 1.78 Å
   N: 1 O at 1.15–1.17 Å, 0 to 1 V at 1.78 Å
   O: 0 to 2 V at 1.62–2.13 Å, 0 to 1 N at 1.15–1.17 Å
c) Pbcm, 75.4 Å³ per formula unit, energy above the lowest 30.4 kJ/mol
   V: 4 O at 1.76–1.80 Å
   N: 1 O at 1.15 Å
   O: 0 to 2 V at 1.76–1.80 Å, 0 to 1 N at 1.15 Å


# Crystal structures of VO2 (±1.9 kJ/mol)

1) P-1, 33.4 Å³ per formula unit, relative energy 23.7 kJ/mol
   V: 6 O at 1.71–2.26 Å, 1 to 2 V at 2.84–2.86 Å
   O: 3 V at 1.71–2.26 Å
2) P1, 33.1 Å³ per formula unit, relative energy 29.1 kJ/mol
   V: 6 O at 1.75–2.22 Å
   O: 3 V at 1.75–2.22 Å
3) P4/ncc, 34.0 Å³ per formula unit, relative energy 0.0 kJ/mol
   V: 6 O at 1.64–2.24 Å, 1 V at 2.84 Å
   O: 2 to 4 V at 1.64–2.24 Å


# Crystal structures of VO2F (±7 meV/atom)

A) P1, 47.9 Å³ per formula unit, energy above the lowest 20 meV/atom
   V: 4 O at 1.61–2.19 Å, 2 F at 1.85–2.11 Å
   O: 2 V at 1.61–2.19 Å
   F: 2 V at 1.85–2.11 Å

B) P1, 49.4 Å³ per formula unit, energy above the lowest 28 meV/atom
   V: 4 O at 1.62–2.21 Å, 2 F at 1.92–1.94 Å
   O: 2 V at 1.62–2.21 Å
   F: 2 V at 1.92–1.94 Å

C) Cc, 49.7 Å³ per formula unit, energy above the lowest 0 meV/atom
   V: 4 O at 1.61–2.27 Å, 2 F at 1.90–2.04 Å
   O: 2 V at 1.61–2.27 Å
   F: 2 V at 1.90–2.04 Å


# Crystal structures of VOF (±0.5 kcal/mol)

A) P2_1, 32.4 Å³ per formula unit, relative energy 2.6 kcal/mol; a = 6.069 Å, b = 4.591 Å, c = 9.765 Å, β = 107.9 °
   V: 2 to 4 O at 1.87–2.03 Å, 2 to 4 F at 1.94–2.11 Å
   O: 3 V at 1.87–2.03 Å
   F: 3 V at 1.94–2.11 Å

B) P2_1/c, 32.3 Å³ per formula unit, relative energy 1.7 kcal/mol; a = 5.066 Å, b = 4.578 Å, c = 5.576 Å, β = 91.8 °
   V: 3 O at 1.85–1.96 Å, 3 F at 2.08–2.11 Å
   O: 3 V at 1.85–1.96 Å
   F: 3 V at 2.08–2.11 Å

C) P1, 32.3 Å³ per formula unit, relative energy 1.6 kcal/mol; a = 4.580 Å, b = 7.653 Å, c = 7.654 Å, α = 74.4 °, β = 89.9 °, γ = 89.7 °
   V: 3 O at 1.87–2.00 Å, 3 F at 1.98–2.11 Å, 0 to 1 V at 2.83 Å
   O: 3 V at 1.87–2.00 Å
   F: 3 V at 1.98–2.11 Å

D) P4_12_12, 32.5 Å³ per formula unit, relative energy 0.0 kcal/mol; a = 4.622 Å, c = 6.081 Å
   V: 3 O at 1.88–1.94 Å, 3 F at 2.05–2.09 Å
   O: 3 V at 1.88–1.94 Å
   F: 3 V at 2.05–2.09 Å

E) R-3m, 28.5 Å³ per formula unit, relative energy 4.6 kcal/mol; a = 3.381 Å, c = 17.255 Å
   V: 4 O at 2.02 Å, 4 F at 2.16–2.26 Å
   O: 4 V at 2.02 Å
   F: 4 V at 2.16–2.26 Å

F) P-1, 32.2 Å³ per formula unit, relative energy 3.3 kcal/mol; a = 4.552 Å, b = 5.545 Å, c = 7.681 Å, α = 85.6 °, β = 88.9 °, γ = 88.6 °
   V: 2 to 4 O at 1.89–2.01 Å, 2 to 4 F at 1.95–2.11 Å, 0 to 1 V at 2.84 Å
   O: 3 V at 1.89–2.01 Å
   F: 3 V at 1.95–2.11 Å